Crystal structure (calculated, machine-learned potential, ±0.03 eV/atom)

Li7CoMn4O12
Space group Cm (No. 8), 48 atoms in the conventional cell
Cell: a = 14.968 Å, b = 2.820 Å, c = 10.338 Å, β = 106.83 °
Li ×2; neighbours 6 O at 2.09–2.13 Å
Li ×2; neighbours 6 O at 2.01–2.14 Å
Li ×2; neighbours 5 O at 1.94–2.13 Å
Li ×2; neighbours 6 O at 1.97–2.44 Å
Li ×2; neighbours 5 O at 1.92–2.14 Å
Li ×2; neighbours 6 O at 1.95–2.41 Å
Li ×2; neighbours 6 O at 1.99–2.14 Å
Mn ×2; neighbours 6 O at 1.83–2.03 Å, 2 Mn at 2.82 Å
Mn ×2; neighbours 6 O at 1.77–2.11 Å, 2 Mn at 2.82 Å
Mn ×2; neighbours 6 O at 1.92–2.24 Å, 2 Mn at 2.82 Å
Mn ×2; neighbours 6 O at 1.93–2.21 Å, 2 Mn at 2.82 Å
Co ×2; neighbours 5 O at 1.77–2.06 Å
O ×2; neighbours 2 Mn at 1.90 Å, 3 Li at 2.13 Å
O ×2; neighbours 3 Mn at 1.93–2.18 Å, 3 Li at 2.06–2.13 Å
O ×2; neighbours 3 Mn at 1.94–2.03 Å, 2 Li at 2.13 Å
O ×2; neighbours 1 Mn at 1.77 Å, 5 Li at 1.99–2.10 Å
O ×2; neighbours 4 Li at 1.92–2.14 Å, 2 Co at 1.96 Å
O ×2; neighbours 3 Mn at 1.93–2.24 Å, 3 Li at 2.12 Å
O ×2; neighbours 2 Mn at 1.91 Å, 4 Li at 2.11–2.13 Å
O ×2; neighbours 3 Mn at 1.92–2.20 Å, 3 Li at 2.08–2.22 Å
O ×2; neighbours 1 Co at 1.77 Å, 5 Li at 1.94–2.10 Å
O ×2; neighbours 3 Mn at 1.92–2.21 Å, 3 Li at 2.09–2.44 Å
O ×2; neighbours 3 Mn at 1.93–2.11 Å, 2 Li at 2.09 Å
O ×2; neighbours 1 Mn at 1.83 Å, 2 Co at 2.06 Å, 3 Li at 2.14–2.41 Å
Volume 208.8 Å³ per formula unit, formation energy −2.058 eV/atom

* * *

Crystal structure (±0.05 eV/atom)

GdH3O3
Space group P6_3/m (No. 176), 14 atoms in the conventional cell
Cell: a = 6.303 Å, c = 3.598 Å
Gd ×2 at 0.3333 0.6667 0.2500; neighbours 9 O at 2.44 Å
H ×6 at 0.8607 0.1354 0.2500; neighbours 1 O at 0.96 Å
O ×6 at 0.6058 0.6890 0.7500; neighbours 1 H at 0.96 Å, 3 Gd at 2.44 Å
Volume 61.9 Å³ per formula unit, formation energy -2.145 eV/atom
Same arrangement of atoms: YH3O3, ErH3O3, TbH3O3, CeH3O3